Crystal structures (calculated, from a machine-learned potential, ±0.05 eV/atom)

PtIn2
Space group Fm-3m (No. 225), 12 atoms in the conventional cell
Cell: a = 6.321 Å
In ×8 at 0.2500 0.7500 0.7500
Pt ×4 at 0.5000 0.5000 0.0000
Volume 63.1 Å³ per formula unit, formation energy -0.521 eV/atom

NbMoRe
Space group Fmm2 (No. 42), 12 atoms in the conventional cell
Cell: a = 3.158 Å, b = 4.484 Å, c = 13.439 Å
Nb ×4 at 0.0000 0.0000 0.6680
Re ×4 at 0.5000 0.0000 0.8355
Mo ×4 at 0.0000 0.0000 0.9965
Volume 47.6 Å³ per formula unit, formation energy -0.072 eV/atom

Cs3AlCl6
Space group Fm-3m (No. 225), 40 atoms in the conventional cell
Cell: a = 10.959 Å
Cs ×8 at 0.2500 0.7500 0.2500
Cs ×4 at 0.0000 0.0000 0.5000
Al ×4 at 0.0000 0.0000 0.0000
Cl ×24 at 0.7110 0.0000 0.5000
Volume 329.1 Å³ per formula unit, formation energy -2.152 eV/atom

Mg14CoAl
Space group P-6m2 (No. 187), 16 atoms in the conventional cell
Cell: a = 6.221 Å, c = 9.954 Å
Mg ×3 at 0.0015 0.5007 0.0000
Mg ×3 at 0.9969 0.4985 0.5000
Mg ×6 at 0.1607 0.8393 0.2585
Mg ×2 at 0.6667 0.3333 0.2478
Al ×1 at 0.0000 0.0000 0.0000
Co ×1 at 0.0000 0.0000 0.5000
Volume 333.6 Å³ per formula unit, formation energy 0.059 eV/atom

RbSrMg6
Space group Pmc2_1 (No. 26), 16 atoms in the conventional cell
Cell: a = 3.553 Å, b = 8.555 Å, c = 16.216 Å
Rb ×2 at 0.5000 0.7102 0.2363
Sr ×2 at 0.5000 0.1137 0.1304
Mg ×2 at 0.5000 0.0711 0.3686
Mg ×2 at 0.5000 0.4604 0.4314
Mg ×2 at 0.0000 0.4538 0.0846
Mg ×2 at 0.0000 0.8079 0.0176
Mg ×2 at 0.0000 0.7966 0.4463
Mg ×2 at 0.0000 0.3259 0.2848
Volume 246.5 Å³ per formula unit, formation energy 0.120 eV/atom

Hf2OsCo
Space group Fm-3m (No. 225), 16 atoms in the conventional cell
Cell: a = 6.410 Å
Hf ×8 at 0.7500 0.2500 0.2500
Co ×4 at 0.5000 0.0000 0.0000
Os ×4 at 0.0000 0.0000 0.0000
Volume 65.8 Å³ per formula unit, formation energy -0.577 eV/atom

Co3BO5
Space group Pbam (No. 55), 36 atoms in the conventional cell
Cell: a = 9.266 Å, b = 11.890 Å, c = 2.945 Å
Co ×4 at 0.7573 0.8881 0.5000
Co ×4 at 0.0041 0.7240 0.0000
Co ×2 at 0.0000 0.0000 0.0000
Co ×2 at 0.5000 0.0000 0.5000
B ×4 at 0.7365 0.6393 0.5000
O ×4 at 0.8831 0.6412 0.5000
O ×4 at 0.8411 0.0395 0.5000
O ×4 at 0.6626 0.7399 0.5000
O ×4 at 0.6258 0.9198 0.0000
O ×4 at 0.8836 0.8582 0.0000
Volume 81.1 Å³ per formula unit, formation energy -1.688 eV/atom

Tc7B3
Space group P6_3mc (No. 186), 20 atoms in the conventional cell
Cell: a = 7.479 Å, c = 4.799 Å
Tc ×6 at 0.5452 0.4548 0.0493
Tc ×6 at 0.1237 0.8763 0.2555
Tc ×2 at 0.3333 0.6667 0.0837
B ×6 at 0.8102 0.6204 0.3380
Volume 116.2 Å³ per formula unit, formation energy -0.335 eV/atom